## Relaxed crystal structures (computed, ±5 kJ/mol per atom)

### LaP
Space group Fm-3m (No. 225), 8 atoms in the conventional cell
Cell: a = 6.019 Å
La ×4 at 0.5000 0.0000 0.0000; neighbours 6 P at 3.01 Å, 12 La at 4.26 Å
P ×4 at 0.0000 0.5000 0.5000; neighbours 6 La at 3.01 Å
Volume 54.5 Å³ per formula unit, formation energy -334 kJ/mol
Same arrangement of atoms: GdTe, TaC, PrSb, CeP

---

### LaP3
Space group P-1 (No. 2), 8 atoms in the conventional cell
Cell: a = 5.582 Å, b = 5.720 Å, c = 5.853 Å, α = 106.96 °, β = 103.15 °, γ = 94.83 °
La ×2 at 0.3415 0.3084 0.6638; neighbours 11 P at 2.95–3.81 Å, 5 La at 3.82–4.85 Å
P ×2 at 0.7863 0.7746 0.8830; neighbours 2 P at 2.23 Å, 3 La at 3.00–3.22 Å
P ×2 at 0.7885 0.2351 0.4739; neighbours 1 P at 2.22 Å, 4 La at 2.95–3.05 Å
P ×2 at 0.8050 0.1774 0.0868; neighbours 3 P at 2.22–2.25 Å, 4 La at 3.15–3.81 Å
Volume 85.9 Å³ per formula unit, formation energy -327 kJ/mol

---

### La6Pd6P17
Space group I-43m (No. 217), 58 atoms in the conventional cell
Cell: a = 10.382 Å
La ×12 at 0.5000 0.7863 0.5000; neighbours 9 P at 2.97–3.42 Å, 4 Pd at 3.41 Å, 5 La at 4.20–4.44 Å
P ×24 at 0.7097 0.7097 0.0714; neighbours 1 P at 2.20 Å, 2 Pd at 2.34 Å, 3 La at 3.10–3.42 Å
P ×8 at 0.7168 0.7168 0.2832; neighbours 3 P at 2.20 Å, 3 La at 3.26 Å
P ×2 at 0.5000 0.5000 0.5000; neighbours 6 La at 2.97 Å
Pd ×12 at 0.0000 0.7500 0.5000; neighbours 4 P at 2.34 Å, 4 La at 3.41 Å
Volume 559.6 Å³ per formula unit, formation energy -2823 kJ/mol
Same arrangement of atoms: Ce6Ni6P17, La6Ni6P17, Ce6Pd6P17